# Polymorphs of Li4Co3Mn3Sb2O16 (calculated, machine-learned potential, ±7 meV/atom)

1) Cm, 272.1 Å³ per formula unit, relative energy 0 meV/atom; a = 10.039 Å, b = 5.722 Å, c = 9.481 Å, β = 92.4 °
   Li: 4 O at 1.76–2.03 Å
   Mn: 6 O at 1.87–2.19 Å
   Co: 6 O at 1.89–1.98 Å
   Sb: 6 O at 1.96–2.06 Å
   O: 0 to 2 Co at 1.89–1.98 Å, 1 Li at 1.76–2.03 Å, 0 to 1 Sb at 1.96–2.06 Å, 0 to 2 Mn at 1.87–2.19 Å

2) P1, 274.5 Å³ per formula unit, relative energy 6 meV/atom; a = 5.769 Å, b = 5.780 Å, c = 18.923 Å, α = 89.1 °, β = 89.1 °, γ = 60.5 °
   Li: 4 O at 1.76–2.03 Å
   Mn: 6 O at 1.86–2.22 Å
   Co: 6 O at 1.89–2.15 Å
   Sb: 6 O at 1.94–2.08 Å
   O: 0 to 2 Co at 1.89–2.15 Å, 1 Li at 1.76–2.03 Å, 0 to 1 Sb at 1.94–2.08 Å, 0 to 2 Mn at 1.86–2.22 Å

# Polymorphs of Mg6CoSb

1) Amm2, 162.0 Å³ per formula unit, energy above the lowest 9 meV/atom; a = 4.890 Å, b = 6.276 Å, c = 10.556 Å
   Mg (0.000, 0.747, 0.086): 8 Mg at 3.02–3.18 Å, 2 Co at 3.05–3.09 Å, 2 Sb at 3.06 Å
   Mg (0.500, 0.769, 0.913): 8 Mg at 2.90–3.37 Å, 2 Co at 2.96 Å, 2 Sb at 3.09 Å
   Mg (0.500, 0.500, 0.172): 10 Mg at 2.93–3.21 Å, 2 Co at 2.99 Å
   Mg (0.500, 0.500, 0.662): 10 Mg at 3.00–3.14 Å, 2 Sb at 3.05 Å
   Co (0.000, 0.500, 0.335): 10 Mg at 2.96–3.09 Å, 2 Sb at 3.14 Å
   Sb (0.000, 0.500, 0.834): 10 Mg at 3.05–3.09 Å, 2 Co at 3.14 Å

2) Amm2, 162.7 Å³ per formula unit, energy above the lowest 0 meV/atom; a = 4.875 Å, b = 6.188 Å, c = 10.785 Å
   Mg (0.000, 0.242, 0.079): 2 Co at 2.77–3.45 Å, 8 Mg at 3.00–3.19 Å, 2 Sb at 3.07 Å
   Mg (0.000, 0.000, 0.333): 10 Mg at 3.03–3.13 Å, 2 Co at 3.11 Å
   Mg (0.500, 0.736, 0.407): 2 Co at 2.88 Å, 8 Mg at 2.93–3.26 Å, 2 Sb at 2.97–3.25 Å
   Mg (0.500, 0.000, 0.166): 10 Mg at 3.01–3.15 Å, 2 Sb at 3.09 Å
   Co (0.000, 0.500, 0.362): 10 Mg at 2.77–3.45 Å, 2 Sb at 3.22 Å
   Sb (0.500, 0.500, 0.168): 10 Mg at 2.97–3.25 Å, 2 Co at 3.22 Å

# Polymorphs of CrSb2

A) I4/mcm, 59.7 Å³ per formula unit, relative energy 124 meV/atom; a = 6.461 Å, c = 5.722 Å
   Cr (0.500, 0.500, 0.250): 8 Sb at 2.82 Å, 2 Cr at 2.86 Å
   Sb (0.157, 0.657, 0.000): 4 Cr at 2.82 Å, 3 Sb at 2.88–3.32 Å

B) Pnnm, 66.8 Å³ per formula unit, relative energy 0 meV/atom; a = 5.981 Å, b = 6.849 Å, c = 3.263 Å
   Cr (0.000, 0.000, 0.500): 6 Sb at 2.69–2.71 Å, 2 Cr at 3.26 Å
   Sb (0.821, 0.636, 0.500): 3 Cr at 2.69–2.71 Å, 3 Sb at 2.84–3.26 Å